Crystal structures (computed, machine-learned potential, ±5 kJ/mol per atom)

### K3Li2Ta6P3O24
Space group R32 (No. 155), 114 atoms in the conventional cell
Cell: a = 13.171 Å, c = 10.649 Å
K ×9 at 0.2832 0.3333 0.8333; neighbours 6 O at 2.77–3.43 Å
Li ×6 at 0.0000 0.0000 0.1367; neighbours 6 O at 1.99–2.40 Å
Ta ×18 at 0.1503 0.9796 0.3246; neighbours 6 O at 1.88–2.24 Å
P ×9 at 0.2176 0.0000 0.0000; neighbours 4 O at 1.53 Å
O ×9 at 0.4728 0.0000 0.0000; neighbours 2 Ta at 1.92 Å, 2 K at 3.43 Å
O ×9 at 0.6667 0.4883 0.8333; neighbours 2 Ta at 1.88 Å
O ×18 at 0.3372 0.1087 0.0255; neighbours 1 P at 1.53 Å, 1 Ta at 2.10 Å, 1 K at 2.77 Å
O ×18 at 0.1286 0.1175 0.3022; neighbours 2 Ta at 1.89–1.99 Å, 1 Li at 2.40 Å, 1 K at 2.87 Å
O ×18 at 0.1384 0.9788 0.1145; neighbours 1 P at 1.54 Å, 1 Li at 1.99 Å, 1 Ta at 2.24 Å
Volume 533.3 Å³ per formula unit, formation energy -10238 kJ/mol

---

### NaFeH3BP2O10
Space group Cc (No. 9), 72 atoms in the conventional cell
Cell: a = 10.320 Å, b = 8.156 Å, c = 9.176 Å, β = 116.29 °
Na ×4 at 0.4952 0.3620 0.2376; neighbours 8 O at 2.41–2.65 Å
Fe ×4 at 0.7516 0.2462 0.0008; neighbours 6 O at 1.94–2.05 Å
B ×4 at 0.5025 0.9738 0.2520; neighbours 4 O at 1.45–1.47 Å
P ×4 at 0.7830 0.0696 0.3250; neighbours 4 O at 1.52–1.56 Å
P ×4 at 0.2237 0.0647 0.1817; neighbours 4 O at 1.50–1.57 Å
H ×4 at 0.5142 0.8306 0.0741; neighbours 1 O at 0.97 Å
H ×4 at 0.4834 0.8176 0.4190; neighbours 1 O at 0.98 Å
H ×4 at 0.7346 0.2604 0.5082; neighbours 1 O at 1.02 Å
O ×4 at 0.6149 0.0833 0.2558; neighbours 1 B at 1.45 Å, 1 P at 1.56 Å, 1 Na at 2.56 Å
O ×4 at 0.3892 0.0840 0.2508; neighbours 1 B at 1.47 Å, 1 P at 1.54 Å, 1 Na at 2.54 Å
O ×4 at 0.6597 0.3017 0.5441; neighbours 1 H at 1.02 Å, 1 P at 1.57 Å, 1 Na at 2.61 Å
O ×4 at 0.3476 0.2999 0.9554; neighbours 1 P at 1.52 Å, 1 Na at 2.41 Å
O ×4 at 0.1742 0.8955 0.1117; neighbours 1 P at 1.51 Å, 1 Fe at 1.97 Å, 1 Na at 2.59 Å
O ×4 at 0.8295 0.8952 0.3885; neighbours 1 P at 1.53 Å, 1 Fe at 1.94 Å, 1 Na at 2.65 Å
O ×4 at 0.8248 0.0940 0.1868; neighbours 1 P at 1.52 Å, 1 Fe at 1.97 Å, 1 Na at 2.48 Å
O ×4 at 0.1723 0.0987 0.3085; neighbours 1 P at 1.50 Å, 1 Fe at 2.03 Å, 1 Na at 2.54 Å
O ×4 at 0.4410 0.8769 0.1013; neighbours 1 H at 0.97 Å, 1 B at 1.47 Å, 1 Fe at 2.05 Å
O ×4 at 0.5584 0.8726 0.3987; neighbours 1 H at 0.98 Å, 1 B at 1.46 Å, 1 Fe at 2.03 Å
Volume 173.1 Å³ per formula unit, formation energy -3721 kJ/mol

---

### Tb2Ti3Si4
Space group P4_12_12 (No. 92), 36 atoms in the conventional cell
Cell: a = 7.028 Å, c = 12.937 Å
Tb ×8 at 0.3403 0.0026 0.4668; neighbours 7 Si at 2.82–3.11 Å, 8 Ti at 3.28–3.75 Å, 3 Tb at 3.46–3.60 Å
Ti ×4 at 0.3273 0.3273 0.0000; neighbours 6 Si at 2.69–2.79 Å, 4 Ti at 3.03 Å, 4 Tb at 3.28–3.32 Å
Ti ×8 at 0.1525 0.0063 0.8759; neighbours 6 Si at 2.56–2.73 Å, 4 Ti at 3.03–3.62 Å, 6 Tb at 3.36–3.75 Å
Si ×8 at 0.2030 0.1309 0.6843; neighbours 1 Si at 2.50 Å, 4 Ti at 2.60–2.79 Å, 4 Tb at 2.82–3.11 Å
Si ×8 at 0.2910 0.9538 0.0647; neighbours 1 Si at 2.50 Å, 5 Ti at 2.56–2.77 Å, 3 Tb at 2.86–2.95 Å
Volume 159.8 Å³ per formula unit, formation energy -720 kJ/mol
Same arrangement of atoms: Dy2Ti3Si4, Ho2Ti3Si4, U2Nb3Si4, Tb2Hf3Si4

---

### EuZrF6
Space group Cmme (No. 67), 32 atoms in the conventional cell
Cell: a = 7.505 Å, b = 10.935 Å, c = 5.315 Å
Eu ×4 at 0.0000 0.2500 0.4516; neighbours 10 F at 2.48–2.87 Å
Zr ×4 at 0.2500 0.0000 0.0000; neighbours 8 F at 2.02–2.21 Å
F ×16 at 0.3106 0.1282 0.2607; neighbours 1 Zr at 2.02 Å, 2 Eu at 2.48–2.87 Å
F ×8 at 0.0000 0.0751 0.1541; neighbours 2 Zr at 2.21 Å, 1 Eu at 2.48 Å
Volume 109.0 Å³ per formula unit, formation energy -3157 kJ/mol

---

### Li4Mn3F10
Space group Pbca (No. 61), 68 atoms in the conventional cell
Cell: a = 5.256 Å, b = 5.272 Å, c = 26.497 Å
Li ×8 at 0.5152 0.0202 0.5739; neighbours 4 F at 1.87–2.04 Å
Li ×8 at 0.4613 0.9799 0.7217; neighbours 4 F at 1.89–1.98 Å
Mn ×4 at 0.5000 0.0000 0.0000; neighbours 6 F at 2.06–2.19 Å
Mn ×8 at 0.4957 0.0051 0.8521; neighbours 6 F at 2.07–2.18 Å
F ×8 at 0.3727 0.6149 0.7210; neighbours 3 Li at 1.89–1.98 Å, 1 Mn at 2.13 Å
F ×8 at 0.3572 0.8851 0.9258; neighbours 2 Li at 1.93–2.04 Å, 2 Mn at 2.18 Å
F ×8 at 0.3424 0.8390 0.5231; neighbours 1 Li at 1.88 Å, 2 Mn at 2.06–2.08 Å
F ×8 at 0.3475 0.6649 0.8265; neighbours 1 Li at 1.90 Å, 2 Mn at 2.07–2.10 Å
F ×8 at 0.3420 0.8437 0.6247; neighbours 1 Li at 1.87 Å, 2 Mn at 2.07–2.10 Å
Volume 183.5 Å³ per formula unit, formation energy -4999 kJ/mol

---

### Rb3NbF6
Space group P-1 (No. 2), 10 atoms in the conventional cell
Cell: a = 6.377 Å, b = 6.416 Å, c = 6.483 Å, α = 117.75 °, β = 90.09 °, γ = 119.66 °
Rb ×2 at 0.7418 0.4984 0.2301; neighbours 9 F at 2.80–3.64 Å
Rb ×1 at 0.5000 0.0000 0.5000; neighbours 6 F at 2.66–2.73 Å
Nb ×1 at 0.0000 0.0000 0.0000; neighbours 6 F at 2.06–2.13 Å
F ×2 at 0.1052 0.9354 0.6871; neighbours 1 Nb at 2.06 Å, 4 Rb at 2.73–3.61 Å
F ×2 at 0.2724 0.4466 0.1759; neighbours 1 Nb at 2.13 Å, 4 Rb at 2.66–3.56 Å
F ×2 at 0.7170 0.0134 0.8670; neighbours 1 Nb at 2.06 Å, 4 Rb at 2.70–3.64 Å
Volume 194.4 Å³ per formula unit, formation energy -2871 kJ/mol